# Crystal structures (computed, machine-learned potential, ±0.7 kcal/mol per atom)

### NaTaCl6
Space group P2_1/c (No. 14), 32 atoms in the conventional cell
Cell: a = 6.325 Å, b = 6.774 Å, c = 18.734 Å, β = 91.17 °
Na ×4 at 0.2954 0.8095 0.7472; neighbours 8 Cl at 2.76–3.45 Å
Ta ×4 at 0.7587 0.7145 0.6126; neighbours 6 Cl at 2.26–2.47 Å
Cl ×4 at 0.8820 0.8176 0.2377; neighbours 1 Ta at 2.47 Å, 2 Na at 2.76–2.78 Å
Cl ×4 at 0.0550 0.6036 0.0896; neighbours 1 Ta at 2.29 Å, 1 Na at 3.35 Å
Cl ×4 at 0.5805 0.4932 0.1538; neighbours 1 Ta at 2.41 Å, 2 Na at 2.86 Å
Cl ×4 at 0.6073 0.7471 0.0030; neighbours 1 Ta at 2.26 Å
Cl ×4 at 0.4530 0.9657 0.1534; neighbours 1 Ta at 2.42 Å, 2 Na at 2.76–2.86 Å
Cl ×4 at 0.9144 0.0830 0.0885; neighbours 1 Ta at 2.29 Å, 1 Na at 3.45 Å
Volume 200.6 Å³ per formula unit, formation energy −309 kcal/mol

### Na3TbCl6
Space group Fm-3m (No. 225), 40 atoms in the conventional cell
Cell: a = 10.499 Å
Na ×8 at 0.7500 0.2500 0.7500
Na ×4 at 0.0000 0.5000 0.5000; neighbours 6 Cl at 2.64 Å
Tb ×4 at 0.0000 0.5000 0.0000; neighbours 6 Cl at 2.61 Å
Cl ×24 at 0.7486 0.5000 0.5000; neighbours 1 Tb at 2.61 Å, 1 Na at 2.64 Å
Volume 289.4 Å³ per formula unit, formation energy −499 kcal/mol

### NaTbCl4
Space group P-1 (No. 2), 12 atoms in the conventional cell
Cell: a = 6.549 Å, b = 6.667 Å, c = 6.924 Å, α = 89.58 °, β = 88.19 °, γ = 79.52 °
Na ×2 at 0.2276 0.1906 0.5404; neighbours 7 Cl at 2.72–3.08 Å
Tb ×2 at 0.7886 0.2996 0.0559; neighbours 7 Cl at 2.59–2.79 Å
Cl ×2 at 0.6046 0.2144 0.3740; neighbours 1 Tb at 2.59 Å, 2 Na at 2.72–2.79 Å
Cl ×2 at 0.0887 0.9980 0.2136; neighbours 2 Tb at 2.73–2.79 Å, 2 Na at 2.86–3.08 Å
Cl ×2 at 0.0535 0.4991 0.2469; neighbours 2 Tb at 2.75 Å, 2 Na at 2.89–2.98 Å
Cl ×2 at 0.5731 0.6934 0.1170; neighbours 2 Tb at 2.68–2.77 Å, 1 Na at 2.92 Å
Volume 148.6 Å³ per formula unit, formation energy −340 kcal/mol

### Na2Ti3Cl8
Space group R-3m (No. 166), 39 atoms in the conventional cell
Cell: a = 7.380 Å, c = 19.494 Å
Na ×6 at 0.3333 0.6667 0.5080; neighbours 6 Cl at 2.77–2.84 Å
Ti ×9 at 0.3333 0.1667 0.6667; neighbours 6 Cl at 2.54–2.56 Å
Cl ×6 at 0.0000 0.0000 0.5942; neighbours 3 Ti at 2.56 Å
Cl ×18 at 0.4931 0.9863 0.4072; neighbours 2 Ti at 2.54 Å, 2 Na at 2.77–2.84 Å
Volume 306.5 Å³ per formula unit, formation energy −558 kcal/mol